Crystal structures (calculated, from a machine-learned potential, ±1.2 kcal/mol per atom)

### Na3Ni2SbO6
Space group C2/m (No. 12), 24 atoms in the conventional cell
Cell: a = 5.282 Å, b = 9.144 Å, c = 5.587 Å, β = 108.30 °
Na ×2 at 0.5000 0.0000 0.5000; neighbours 6 O at 2.33–2.42 Å
Na ×4 at 0.5000 0.3251 0.5000; neighbours 6 O at 2.33–2.38 Å
Ni ×4 at 0.5000 0.1662 0.0000; neighbours 6 O at 2.10 Å
Sb ×2 at 0.5000 0.5000 0.0000; neighbours 6 O at 1.99 Å
O ×4 at 0.2489 0.0000 0.7954; neighbours 1 Sb at 1.99 Å, 2 Ni at 2.10 Å, 3 Na at 2.38–2.42 Å
O ×8 at 0.2268 0.1589 0.2043; neighbours 1 Sb at 2.00 Å, 2 Ni at 2.10 Å, 3 Na at 2.33–2.37 Å
Volume 128.1 Å³ per formula unit, formation energy -484 kcal/mol

---

### CoTi3V2P6O24
Space group R3 (No. 146), 108 atoms in the conventional cell
Cell: a = 8.530 Å, c = 20.538 Å
Ti ×3 at 0.0000 0.0000 0.6463; neighbours 6 O at 1.85–2.00 Å
Ti ×3 at 0.0000 0.0000 0.8572; neighbours 6 O at 1.88–2.02 Å
Ti ×3 at 0.0000 0.0000 0.3542; neighbours 6 O at 1.85–2.06 Å
V ×3 at 0.0000 0.0000 0.0008; neighbours 6 O at 2.14–2.16 Å
V ×3 at 0.0000 0.0000 0.5020; neighbours 6 O at 2.17–2.19 Å
Co ×3 at 0.0000 0.0000 0.1416; neighbours 6 O at 1.98–2.12 Å
P ×9 at 0.6662 0.6282 0.5815; neighbours 4 O at 1.48–1.55 Å
P ×9 at 0.0409 0.6700 0.4171; neighbours 4 O at 1.51–1.54 Å
O ×9 at 0.8098 0.8134 0.3092; neighbours 1 P at 1.55 Å, 1 Ti at 1.85 Å
O ×9 at 0.4943 0.6441 0.5910; neighbours 1 P at 1.55 Å, 1 Ti at 2.02 Å, 1 V at 2.16 Å
O ×9 at 0.6698 0.5405 0.5200; neighbours 1 P at 1.48 Å, 1 Co at 1.98 Å
O ×9 at 0.8293 0.8242 0.5807; neighbours 1 P at 1.55 Å, 1 Ti at 2.00 Å, 1 V at 2.19 Å
O ×9 at 0.1426 0.6665 0.4783; neighbours 1 P at 1.54 Å, 1 Ti at 1.88 Å
O ×9 at 0.8621 0.5007 0.4053; neighbours 1 P at 1.51 Å, 1 Co at 2.12 Å, 1 V at 2.14 Å
O ×9 at 0.0179 0.8373 0.4242; neighbours 1 P at 1.54 Å, 1 Ti at 2.06 Å, 1 V at 2.17 Å
O ×9 at 0.9709 0.8005 0.6919; neighbours 1 P at 1.53 Å, 1 Ti at 1.85 Å
Volume 431.3 Å³ per formula unit, formation energy -2197 kcal/mol
Same arrangement of atoms: Ni2Fe3P6TeO24, CuCr2Fe3P6O24, Cu2Ti3SnP6O24, Ni2Fe3SbP6O24

---

### Pr2ZnAl
Space group P4/mmm (No. 123), 4 atoms in the conventional cell
Cell: a = 3.638 Å, c = 7.499 Å
Pr ×2 at 0.5000 0.5000 0.2538; neighbours 4 Zn at 3.17 Å, 4 Al at 3.20 Å, 6 Pr at 3.64–3.81 Å
Al ×1 at 0.0000 0.0000 0.0000; neighbours 8 Pr at 3.20 Å
Zn ×1 at 0.0000 0.0000 0.5000; neighbours 8 Pr at 3.17 Å
Volume 99.3 Å³ per formula unit, formation energy -37 kcal/mol
Same arrangement of atoms: Er2CuGa, La2ZnAl, Er2CuAl

---

### BaSrMg14O16
Space group Amm2 (No. 38), 64 atoms in the conventional cell
Cell: a = 4.194 Å, b = 12.938 Å, c = 12.711 Å
Ba ×2 at 0.5000 0.0000 0.4828; neighbours 8 O at 2.34–3.30 Å
Sr ×2 at 0.5000 0.0000 0.9874; neighbours 8 O at 2.24–3.33 Å
Mg ×4 at 0.5000 0.7513 0.7437; neighbours 6 O at 1.99–2.11 Å
Mg ×4 at 0.0000 0.8627 0.8607; neighbours 5 O at 2.03–2.23 Å
Mg ×4 at 0.0000 0.6343 0.6228; neighbours 5 O at 1.97–2.21 Å
Mg ×4 at 0.0000 0.1359 0.6278; neighbours 5 O at 1.94–2.25 Å
Mg ×4 at 0.0000 0.8571 0.3564; neighbours 5 O at 2.01–2.24 Å
Mg ×2 at 0.5000 0.0000 0.7424; neighbours 6 O at 2.16–2.38 Å
Mg ×4 at 0.5000 0.7482 0.4940; neighbours 6 O at 2.10–2.30 Å
Mg ×2 at 0.5000 0.0000 0.2358; neighbours 6 O at 2.17–2.50 Å
O ×4 at 0.5000 0.6386 0.3658; neighbours 5 Mg at 2.10–2.38 Å, 1 Sr at 2.37 Å
O ×4 at 0.5000 0.8614 0.6340; neighbours 5 Mg at 1.99–2.30 Å, 1 Ba at 2.63 Å
O ×4 at 0.5000 0.3664 0.6322; neighbours 5 Mg at 2.08–2.30 Å, 1 Sr at 2.52 Å
O ×4 at 0.5000 0.1481 0.3615; neighbours 5 Mg at 2.01–2.50 Å, 1 Ba at 2.46 Å
O ×2 at 0.0000 0.0000 0.7839; neighbours 4 Mg at 2.03–2.16 Å, 2 Sr at 3.33 Å
O ×4 at 0.0000 0.7494 0.4942; neighbours 6 Mg at 2.10–2.25 Å
O ×2 at 0.0000 0.0000 0.2824; neighbours 4 Mg at 2.07–2.18 Å, 2 Ba at 3.30 Å
O ×2 at 0.0000 0.0000 0.0493; neighbours 2 Mg at 1.97 Å, 2 Sr at 2.24 Å
O ×4 at 0.0000 0.7510 0.7429; neighbours 6 Mg at 2.01–2.15 Å
O ×2 at 0.0000 0.0000 0.5641; neighbours 2 Mg at 1.94 Å, 2 Ba at 2.34 Å
Volume 344.8 Å³ per formula unit, formation energy -2115 kcal/mol

---

### NaH2NSO3
Space group P2_12_12_1 (No. 19), 96 atoms in the conventional cell
Cell: a = 5.351 Å, b = 12.668 Å, c = 15.912 Å
Na ×4 at 0.4361 0.0556 0.7304; neighbours 6 O at 2.32–2.58 Å
Na ×4 at 0.3968 0.2893 0.2055; neighbours 5 O at 2.35–2.51 Å, 1 N at 2.50 Å
Na ×4 at 0.5232 0.2852 0.6195; neighbours 7 O at 2.36–2.72 Å
H ×4 at 0.6169 0.4881 0.4955; neighbours 1 N at 1.02 Å
H ×4 at 0.5015 0.5465 0.4108; neighbours 1 N at 1.02 Å
H ×4 at 0.8432 0.8046 0.4852; neighbours 1 N at 1.02 Å
H ×4 at 0.0138 0.8695 0.4192; neighbours 1 N at 1.02 Å
H ×4 at 0.5061 0.6317 0.0315; neighbours 1 N at 1.02 Å
H ×4 at 0.4221 0.5075 0.0191; neighbours 1 N at 1.02 Å
S ×4 at 0.4733 0.3719 0.4075; neighbours 3 O at 1.45 Å, 1 N at 1.64 Å
S ×4 at 0.1219 0.6669 0.3231; neighbours 3 O at 1.46 Å
S ×4 at 0.4742 0.5507 0.1530; neighbours 3 O at 1.45 Å, 1 N at 1.65 Å
N ×4 at 0.4719 0.4879 0.4535; neighbours 2 H at 1.02 Å, 1 S at 1.64 Å
N ×4 at 0.8471 0.8304 0.4242; neighbours 2 H at 1.02 Å, 1 Na at 2.50 Å
N ×4 at 0.5392 0.5564 0.0515; neighbours 2 H at 1.02 Å, 1 S at 1.65 Å
O ×4 at 0.2865 0.3787 0.3412; neighbours 1 S at 1.46 Å, 3 Na at 2.35–2.59 Å
O ×4 at 0.7214 0.3501 0.3744; neighbours 1 S at 1.45 Å, 2 Na at 2.35 Å
O ×4 at 0.4015 0.2986 0.4737; neighbours 1 S at 1.45 Å, 2 Na at 2.42–2.72 Å
O ×4 at 0.0345 0.7524 0.2677; neighbours 1 S at 1.47 Å, 3 Na at 2.39–2.51 Å
O ×4 at 0.9193 0.6027 0.3579; neighbours 1 S at 1.46 Å, 1 Na at 2.45 Å
O ×4 at 0.3060 0.7052 0.3843; neighbours 1 S at 1.47 Å, 1 Na at 2.39 Å
O ×4 at 0.2029 0.5503 0.1639; neighbours 1 S at 1.46 Å, 2 Na at 2.51–2.58 Å
O ×4 at 0.5934 0.6446 0.1868; neighbours 1 S at 1.45 Å, 2 Na at 2.48–2.51 Å
O ×4 at 0.5881 0.4534 0.1827; neighbours 1 S at 1.45 Å, 2 Na at 2.32–2.35 Å
Volume 89.9 Å³ per formula unit, formation energy -201 kcal/mol

---

### ZrMo3B2C2
Space group Amm2 (No. 38), 16 atoms in the conventional cell
Cell: a = 3.139 Å, b = 3.179 Å, c = 17.477 Å
Zr ×2 at 0.5000 0.0000 0.6865; neighbours 5 C at 2.22 Å, 1 B at 2.75 Å, 8 Mo at 3.06–3.14 Å, 4 Zr at 3.14–3.18 Å
B ×2 at 0.5000 0.0000 0.5293; neighbours 2 B at 1.88 Å, 6 Mo at 2.33–2.36 Å, 1 Zr at 2.75 Å
B ×2 at 0.0000 0.5000 0.9698; neighbours 2 B at 1.88 Å, 7 Mo at 2.33–2.74 Å
Mo ×2 at 0.0000 0.5000 0.8132; neighbours 5 C at 2.14–2.23 Å, 1 B at 2.74 Å, 8 Mo at 3.02–3.18 Å, 4 Zr at 3.14 Å
Mo ×2 at 0.5000 0.0000 0.9295; neighbours 1 C at 2.02 Å, 6 B at 2.34–2.36 Å, 10 Mo at 2.87–3.18 Å
Mo ×2 at 0.0000 0.5000 0.5671; neighbours 1 C at 2.17 Å, 6 B at 2.33 Å, 6 Mo at 2.87–3.18 Å, 4 Zr at 3.06 Å
C ×2 at 0.5000 0.0000 0.8137; neighbours 5 Mo at 2.02–2.23 Å, 1 Zr at 2.22 Å
C ×2 at 0.0000 0.5000 0.6910; neighbours 2 Mo at 2.14–2.17 Å, 4 Zr at 2.24 Å
Volume 87.2 Å³ per formula unit, formation energy -91 kcal/mol

* * *

Crystal structures (±0.05 eV/atom)

### MgHfAu2
Space group Fm-3m (No. 225), 16 atoms in the conventional cell
Cell: a = 6.600 Å
Hf ×4 at 0.0000 0.0000 0.0000; neighbours 8 Au at 2.86 Å, 6 Mg at 3.30 Å
Mg ×4 at 0.5000 0.5000 0.5000; neighbours 8 Au at 2.86 Å, 6 Hf at 3.30 Å
Au ×8 at 0.2500 0.7500 0.2500; neighbours 4 Hf at 2.86 Å, 4 Mg at 2.86 Å, 6 Au at 3.30 Å
Volume 71.9 Å³ per formula unit, formation energy -0.555 eV/atom
Same arrangement of atoms: Zr2TcRu, FeRu2Ga, LiRh2Si, Ru2AlSn

### ZnTi3P2S4O24
Space group P1 (No. 1), 102 atoms in the conventional cell
Cell: a = 8.301 Å, b = 8.310 Å, c = 22.022 Å, α = 89.97 °, β = 89.90 °, γ = 60.16 °
Ti: neighbours 6 O at 1.81–2.07 Å
Zn: neighbours 6 O at 1.95–2.13 Å
P: neighbours 4 O at 1.47–1.56 Å
S: neighbours 4 O at 1.43–1.53 Å
O: neighbours 0 to 1 S at 1.43–1.53 Å, 0 to 1 Zn at 1.95–2.13 Å, 0 to 1 Ti at 1.81–2.07 Å, 0 to 1 P at 1.47–1.56 Å
Volume 439.2 Å³ per formula unit, formation energy -2.209 eV/atom

### Sm2Ir3Ga9
Space group Cmcm (No. 63), 56 atoms in the conventional cell
Cell: a = 12.981 Å, b = 7.542 Å, c = 9.471 Å
Sm ×8 at 0.6643 0.1662 0.7500; neighbours 11 Ga at 3.01–3.12 Å, 6 Ir at 3.42–3.46 Å, 3 Sm at 4.27–4.38 Å
Ga ×4 at 0.5000 0.8715 0.7500; neighbours 2 Ir at 2.56 Å, 6 Ga at 2.72 Å, 2 Sm at 3.08 Å
Ga ×16 at 0.3332 0.8319 0.9227; neighbours 3 Ir at 2.56–2.61 Å, 5 Ga at 2.73–2.93 Å, 3 Sm at 3.01–3.10 Å
Ga ×8 at 0.5000 0.6665 0.4381; neighbours 3 Ir at 2.58–2.62 Å, 5 Ga at 2.77–2.83 Å, 2 Sm at 3.05 Å
Ga ×8 at 0.3965 0.5577 0.7500; neighbours 2 Ir at 2.56 Å, 6 Ga at 2.69–2.80 Å, 2 Sm at 3.06–3.12 Å
Ir ×8 at 0.6710 0.5000 0.0000; neighbours 8 Ga at 2.56–2.62 Å, 4 Sm at 3.43–3.46 Å
Ir ×4 at 0.5000 0.0000 0.0000; neighbours 8 Ga at 2.56–2.61 Å, 4 Sm at 3.42 Å
Volume 231.8 Å³ per formula unit, formation energy -0.781 eV/atom